Crystal structure (computed, machine-learned potential, ±0.7 kcal/mol per atom)

### Li8Mn7TiP12O48
Space group P1 (No. 1), 76 atoms in the conventional cell
Cell: a = 8.313 Å, b = 8.676 Å, c = 11.615 Å, α = 89.95 °, β = 89.69 °, γ = 88.33 °
Li: neighbours 4 O at 1.87–2.11 Å
Ti: neighbours 6 O at 1.86–2.03 Å
Mn: neighbours 6 O at 1.82–2.16 Å
P: neighbours 4 O at 1.50–1.57 Å
O: neighbours 1 P at 1.50–1.57 Å, 0 to 1 Mn at 1.82–2.16 Å, 0 to 1 Li at 1.87–2.11 Å, 0 to 1 Ti at 1.86–2.03 Å
Volume 837.4 Å³ per formula unit, formation energy -4279 kcal/mol